# Crystal structure (calculated, machine-learned potential, ±0.03 eV/atom)

Ca9Co4Y3O24
Space group P1 (No. 1), 40 atoms in the conventional cell
Cell: a = 6.289 Å, b = 8.740 Å, c = 8.990 Å, α = 90.40 °, β = 91.38 °, γ = 90.12 °
Ca ×1; neighbours 8 O at 2.35–2.61 Å
Ca ×1; neighbours 8 O at 2.34–2.62 Å
Ca ×1; neighbours 8 O at 2.36–2.59 Å
Ca ×1; neighbours 8 O at 2.33–2.64 Å
Ca ×1; neighbours 8 O at 2.33–2.59 Å
Ca ×1; neighbours 8 O at 2.33–2.61 Å
Ca ×1; neighbours 8 O at 2.35–2.57 Å
Ca ×1; neighbours 8 O at 2.34–2.58 Å
Ca ×1; neighbours 8 O at 2.34–2.59 Å
Y ×1; neighbours 8 O at 2.28–2.58 Å
Y ×1; neighbours 8 O at 2.29–2.49 Å
Y ×1; neighbours 8 O at 2.30–2.55 Å
Co ×1; neighbours 6 O at 1.79–1.93 Å
Co ×1; neighbours 6 O at 1.80–1.91 Å
Co ×1; neighbours 6 O at 1.81–1.92 Å
Co ×1; neighbours 6 O at 1.82–1.92 Å
O ×1; neighbours 1 Co at 1.93 Å, 2 Y at 2.29–2.33 Å, 2 Ca at 2.35–2.61 Å
O ×1; neighbours 1 Co at 1.91 Å, 1 Y at 2.30 Å, 3 Ca at 2.38–2.52 Å
O ×1; neighbours 1 Co at 1.87 Å, 1 Y at 2.30 Å, 3 Ca at 2.36–2.57 Å
O ×1; neighbours 1 Co at 1.83 Å, 4 Ca at 2.35–2.55 Å
O ×1; neighbours 1 Co at 1.81 Å, 3 Ca at 2.35–2.64 Å, 1 Y at 2.36 Å
O ×1; neighbours 1 Co at 1.86 Å, 1 Y at 2.35 Å, 3 Ca at 2.35–2.59 Å
O ×1; neighbours 1 Co at 1.81 Å, 4 Ca at 2.39–2.54 Å
O ×1; neighbours 1 Co at 1.84 Å, 1 Y at 2.33 Å, 3 Ca at 2.36–2.59 Å
O ×1; neighbours 1 Co at 1.84 Å, 3 Ca at 2.35–2.43 Å, 1 Y at 2.51 Å
O ×1; neighbours 1 Co at 1.84 Å, 3 Ca at 2.37–2.43 Å, 1 Y at 2.49 Å
O ×1; neighbours 1 Co at 1.90 Å, 2 Ca at 2.34–2.37 Å, 2 Y at 2.36–2.55 Å
O ×1; neighbours 1 Co at 1.91 Å, 1 Y at 2.33 Å, 3 Ca at 2.33–2.61 Å
O ×1; neighbours 1 Co at 1.90 Å, 1 Y at 2.30 Å, 3 Ca at 2.34–2.62 Å
O ×1; neighbours 1 Co at 1.90 Å, 1 Y at 2.32 Å, 3 Ca at 2.33–2.56 Å
O ×1; neighbours 1 Co at 1.91 Å, 2 Ca at 2.33–2.37 Å, 2 Y at 2.34–2.58 Å
O ×1; neighbours 1 Co at 1.87 Å, 3 Ca at 2.35–2.41 Å, 1 Y at 2.47 Å
O ×1; neighbours 1 Co at 1.79 Å, 3 Ca at 2.42–2.44 Å, 1 Y at 2.52 Å
O ×1; neighbours 1 Co at 1.80 Å, 4 Ca at 2.38–2.54 Å
O ×1; neighbours 1 Co at 1.92 Å, 2 Y at 2.30–2.36 Å, 2 Ca at 2.35–2.59 Å
O ×1; neighbours 1 Co at 1.82 Å, 3 Ca at 2.37–2.57 Å, 1 Y at 2.37 Å
O ×1; neighbours 1 Co at 1.87 Å, 1 Y at 2.33 Å, 3 Ca at 2.34–2.58 Å
O ×1; neighbours 1 Co at 1.82 Å, 4 Ca at 2.36–2.59 Å
O ×1; neighbours 1 Co at 1.92 Å, 1 Y at 2.28 Å, 3 Ca at 2.37–2.53 Å
O ×1; neighbours 1 Co at 1.88 Å, 1 Y at 2.33 Å, 3 Ca at 2.39–2.54 Å
Volume 494.0 Å³ per formula unit, formation energy -2.429 eV/atom


# Crystal structure (±0.7 kcal/mol per atom)

### CaCo2S4
Space group Fd-3m (No. 227), 56 atoms in the conventional cell, origin choice 2
Cell: a = 10.103 Å
Ca ×8 at 0.1250 0.1250 0.6250
Co ×16 at 0.7500 0.2500 0.5000
S ×32 at 0.2271 0.5229 0.5229
Volume 128.9 Å³ per formula unit, formation energy -128 kcal/mol